AS3 (P2_1/m), A = Ti, Zr and Hf (calculated, machine-learned potential, ±0.03 eV per atom)

| compound | a (Å) | b (Å) | c (Å) | β (°) | A–S distance (Å) | formation energy from the elements (eV per formula unit) |
| --- | --- | --- | --- | --- | --- | --- |
| TiS3 | 4.958 | 3.387 | 8.731 | 97.1 | 2.45 | -4.44 |
| ZrS3 | 5.116 | 3.613 | 8.935 | 97.5 | 2.60 | -5.69 |
| HfS3 | 5.086 | 3.589 | 8.924 | 97.5 | 2.58 | -5.61 |

Ternary sulfides from ZrS2 and sulfides of the alkaline earth metals (±3 kcal/mol)

element,reaction,energy per formula unit of product (kcal/mol),change in volume (%)
Ca,CaS + ZrS2 = CaZrS3,3,-3.1
Sr,SrS + ZrS2 = SrZrS3,-5,-7.3
Ba,BaS + ZrS2 = BaZrS3,-10,-6.6

Ternary sulfides from MnS and sulfides of group 12 (±9 kJ/mol)

| element | reaction | energy per formula unit of product (kJ/mol) | change in volume (%) |
| --- | --- | --- | --- |
| Zn | ZnS + MnS = ZnMnS2 | 7 | 12.3 |
| Cd | CdS + MnS = CdMnS2 | 5 | 11.1 |
| Hg | HgS + MnS = HgMnS2 | 9 | 15.2 |

Average voltages against K, lowest structures at 0 K

- FeS: step FeS to KFe2S2, K per unit of it 0 to 0.5, voltage against K metal 1.93 V, ± 0.12 V
- FeS2: step FeS2 to K7Fe5S10, K per unit of it 0 to 1.4, voltage against K metal 2.09 V, ± 0.12 V
- FeS2: step K7Fe5S10 to K3Fe2S4, K per unit of it 1.4 to 1.5, voltage against K metal 1.81 V, ± 0.3 V
- Mo9S11: step K7Mo36S44 to K2Mo9S11, K per unit of it 1.75 to 2, voltage against K metal 3.11 V, ± 0.6 V